## Crystal structures (calculated, from a machine-learned potential, ±0.03 eV/atom)

### MgMo2W2Te4Se2S2
Space group Cm (No. 8), 26 atoms in the conventional cell
Cell: a = 5.797 Å, b = 3.348 Å, c = 29.604 Å, β = 93.76 °
Mg ×2 at 0.0130 0.5000 0.1223
Te ×2 at 0.0435 0.5000 0.2282
Te ×2 at 0.9791 0.5000 0.0177
Te ×2 at 0.4369 0.0000 0.8913
Te ×2 at 0.0860 0.5000 0.3551
Mo ×2 at 0.7914 0.0000 0.9546
Mo ×2 at 0.1409 0.5000 0.5207
W ×2 at 0.8850 0.5000 0.7313
W ×2 at 0.7314 0.5000 0.2915
Se ×2 at 0.8262 0.5000 0.5763
Se ×2 at 0.7889 0.5000 0.4651
S ×2 at 0.2012 0.5000 0.6803
S ×2 at 0.7354 0.0000 0.7823
Volume 286.7 Å³ per formula unit, formation energy -0.413 eV/atom

### MgMo2W2Te2Se4S2
Space group Cm (No. 8), 26 atoms in the conventional cell
Cell: a = 5.707 Å, b = 3.295 Å, c = 28.972 Å, β = 93.74 °
Mg ×2 at 0.4921 0.0000 0.1361
Te ×2 at 0.4589 0.0000 0.0294
Te ×2 at 0.4158 0.0000 0.8988
Mo ×2 at 0.7707 0.0000 0.9643
Mo ×2 at 0.6197 0.0000 0.5107
W ×2 at 0.3614 0.0000 0.7268
W ×2 at 0.7119 0.5000 0.2945
Se ×2 at 0.6756 0.0000 0.6692
Se ×2 at 0.5261 0.0000 0.2368
Se ×2 at 0.7138 0.0000 0.7844
Se ×2 at 0.5643 0.0000 0.3521
S ×2 at 0.8038 0.5000 0.5632
S ×2 at 0.7690 0.5000 0.4582
Volume 271.8 Å³ per formula unit, formation energy -0.536 eV/atom


## Crystal structure (±0.03 eV per atom)

MgMo2W2Te2Se4S2
Space group P1 (No. 1), 13 atoms in the conventional cell
Cell: a = 3.299 Å, b = 3.300 Å, c = 39.441 Å, α = 87.61 °, β = 87.60 °, γ = 60.00 °
Mg ×1 at 0.0906 0.3686 0.3789; neighbours 1 S at 2.72 Å, 1 Se at 2.90 Å
Te ×1 at 0.6367 0.9452 0.7022; neighbours 3 Mo at 2.68 Å, 6 Te at 3.30 Å
Te ×1 at 0.6688 0.9768 0.6066; neighbours 3 Mo at 2.68 Å, 6 Te at 3.30 Å
Mo ×1 at 0.1716 0.4726 0.0993; neighbours 6 Se at 2.52 Å
Mo ×1 at 0.9861 0.2943 0.6545; neighbours 6 Te at 2.68 Å, 6 Mo at 3.30 Å
W ×1 at 0.7183 0.9994 0.4865; neighbours 6 S at 2.43 Å
W ×1 at 0.4642 0.7405 0.2631; neighbours 6 Se at 2.53 Å
Se ×1 at 0.1168 0.3930 0.3054; neighbours 3 W at 2.53 Å, 1 Mg at 2.90 Å
Se ×1 at 0.5188 0.8200 0.0573; neighbours 3 Mo at 2.52 Å
Se ×1 at 0.4909 0.7919 0.1414; neighbours 3 Mo at 2.52 Å
Se ×1 at 0.1449 0.4212 0.2208; neighbours 3 W at 2.53 Å
S ×1 at 0.0646 0.3454 0.4480; neighbours 3 W at 2.44 Å, 1 Mg at 2.72 Å
S ×1 at 0.0387 0.3201 0.5250; neighbours 3 W at 2.43 Å
Volume 371.4 Å³ per formula unit, formation energy −6.93 eV per formula unit